Relaxed crystal structure (computed, machine-learned potential, ±0.03 eV/atom)

### Li2CoCl4
Space group P-1 (No. 2), 42 atoms in the conventional cell
Cell: a = 7.132 Å, b = 7.135 Å, c = 17.446 Å, α = 88.89 °, β = 89.07 °, γ = 61.21 °
Li ×2 at 0.1575 0.6666 0.1679
Li ×1 at 0.0000 0.5000 0.0000
Li ×2 at 0.6712 0.6673 0.1663
Li ×2 at 0.6572 0.6521 0.5483
Li ×1 at 0.0000 0.0000 0.5000
Li ×2 at 0.8314 0.8346 0.3310
Li ×2 at 0.6741 0.1608 0.1627
Co ×1 at 0.5000 0.0000 0.0000
Co ×1 at 0.5000 0.5000 0.0000
Co ×2 at 0.8386 0.3392 0.3317
Co ×2 at 0.3393 0.8405 0.3316
Cl ×2 at 0.3390 0.3261 0.0815
Cl ×2 at 0.9860 0.5091 0.2504
Cl ×2 at 0.8088 0.3523 0.0807
Cl ×2 at 0.6636 0.6618 0.4104
Cl ×2 at 0.5024 0.5073 0.2531
Cl ×2 at 0.8216 0.8398 0.0807
Cl ×2 at 0.3085 0.8353 0.5891
Cl ×2 at 0.1620 0.6943 0.4107
Cl ×2 at 0.5084 0.9867 0.2507
Cl ×2 at 0.3476 0.8207 0.0782
Cl ×2 at 0.8386 0.8336 0.5909
Cl ×2 at 0.9954 0.9897 0.7499
Volume 129.6 Å³ per formula unit, formation energy -1.650 eV/atom